Relaxed crystal structures (computed, from a machine-learned potential, ±0.03 eV/atom)

MgCuO2
Space group Cmme (No. 67), 16 atoms in the conventional cell
Cell: a = 6.043 Å, b = 8.124 Å, c = 3.040 Å
Mg ×4 at 0.0000 0.0000 0.0000; neighbours 6 O at 2.05–2.14 Å
Cu ×4 at 0.2500 0.7500 0.5000; neighbours 6 O at 1.94–2.36 Å
O ×4 at 0.5000 0.7500 0.0980; neighbours 4 Cu at 1.94–2.36 Å, 2 Mg at 2.05 Å
O ×4 at 0.7500 0.0000 0.5000; neighbours 2 Cu at 2.03 Å, 4 Mg at 2.14 Å
Volume 37.3 Å³ per formula unit, formation energy -1.932 eV/atom

---

LiMn3OF5
Space group P1 (No. 1), 20 atoms in the conventional cell
Cell: a = 6.172 Å, b = 6.212 Å, c = 6.213 Å, α = 92.61 °, β = 92.63 °, γ = 92.52 °
Li ×1 at 0.4909 0.5029 0.5125; neighbours 5 F at 1.95–2.07 Å, 1 O at 1.96 Å
Li ×1 at 0.0097 0.0180 0.0258; neighbours 1 O at 1.96 Å, 5 F at 2.01–2.21 Å
Mn ×1 at 0.7257 0.4438 0.9122; neighbours 1 O at 2.01 Å, 5 F at 2.09–2.29 Å
Mn ×1 at 0.0696 0.2469 0.5520; neighbours 1 O at 1.98 Å, 5 F at 2.14–2.33 Å
Mn ×1 at 0.5897 0.0793 0.2632; neighbours 1 O at 2.01 Å, 5 F at 2.10–2.28 Å
Mn ×1 at 0.4347 0.9027 0.7501; neighbours 1 O at 2.00 Å, 5 F at 2.09–2.28 Å
Mn ×1 at 0.9274 0.7605 0.4252; neighbours 1 O at 2.04 Å, 5 F at 2.13–2.20 Å
Mn ×1 at 0.2618 0.5657 0.0592; neighbours 1 O at 1.99 Å, 5 F at 2.14–2.27 Å
O ×1 at 0.9118 0.0654 0.3199; neighbours 1 Li at 1.96 Å, 3 Mn at 1.98–2.04 Å
O ×1 at 0.4582 0.5922 0.8155; neighbours 1 Li at 1.96 Å, 3 Mn at 1.99–2.01 Å
F ×1 at 0.6802 0.0982 0.9126; neighbours 3 Mn at 2.09–2.28 Å, 1 Li at 2.21 Å
F ×1 at 0.0637 0.3081 0.9009; neighbours 1 Li at 2.01 Å, 3 Mn at 2.14–2.29 Å
F ×1 at 0.4065 0.1803 0.5437; neighbours 1 Li at 2.07 Å, 3 Mn at 2.14–2.20 Å
F ×1 at 0.8197 0.4757 0.5854; neighbours 1 Li at 2.07 Å, 3 Mn at 2.15 Å
F ×1 at 0.1881 0.5375 0.3921; neighbours 1 Li at 2.01 Å, 3 Mn at 2.15–2.21 Å
F ×1 at 0.5428 0.4043 0.2044; neighbours 1 Li at 2.03 Å, 3 Mn at 2.10–2.22 Å
F ×1 at 0.0913 0.9130 0.7049; neighbours 3 Mn at 2.13–2.33 Å, 1 Li at 2.16 Å
F ×1 at 0.5795 0.7973 0.4510; neighbours 1 Li at 1.95 Å, 3 Mn at 2.15–2.18 Å
F ×1 at 0.9325 0.6779 0.0778; neighbours 3 Mn at 2.09–2.20 Å, 1 Li at 2.19 Å
F ×1 at 0.3161 0.9304 0.0914; neighbours 1 Li at 2.02 Å, 3 Mn at 2.11–2.28 Å
Volume 118.7 Å³ per formula unit, formation energy -2.767 eV/atom

Relaxed crystal structures (±0.7 kcal/mol per atom)

### CsZr6CI14
Space group Cmce (No. 64), 88 atoms in the conventional cell
Cell: a = 15.721 Å, b = 14.202 Å, c = 12.842 Å
Cs ×4 at 0.5000 0.0000 0.5000; neighbours 12 I at 3.81–4.15 Å
Zr ×16 at 0.3951 0.5641 0.3926; neighbours 1 C at 2.34 Å, 5 I at 2.85–3.18 Å
Zr ×8 at 0.5000 0.6319 0.5973; neighbours 1 C at 2.25 Å, 5 I at 2.86–3.47 Å
C ×4 at 0.5000 0.5000 0.5000; neighbours 6 Zr at 2.25–2.34 Å
I ×16 at 0.6258 0.5897 0.7509; neighbours 2 Zr at 2.86–2.88 Å, 1 Cs at 3.97 Å
I ×16 at 0.3737 0.2435 0.0056; neighbours 2 Zr at 2.86–2.88 Å, 1 Cs at 4.15 Å
I ×8 at 0.5000 0.3403 0.7614; neighbours 3 Zr at 2.91–3.47 Å, 1 Cs at 3.81 Å
I ×8 at 0.7500 0.3481 0.7500; neighbours 2 Zr at 3.18 Å
I ×8 at 0.7528 0.5000 0.5000; neighbours 2 Zr at 2.85 Å, 1 Cs at 3.89 Å
Volume 716.8 Å³ per formula unit, formation energy -612 kcal/mol

---

### Na7In3NbSi3P3O24
Space group P1 (No. 1), 123 atoms in the conventional cell
Cell: a = 8.997 Å, b = 9.005 Å, c = 21.930 Å, α = 89.59 °, β = 89.79 °, γ = 60.04 °
Na: neighbours 6 to 8 O at 2.24–3.05 Å
Nb: neighbours 6 O at 1.85–2.13 Å
In: neighbours 6 O at 2.03–2.42 Å
Si: neighbours 4 O at 1.59–1.73 Å
P: neighbours 4 O at 1.50–1.58 Å
O: neighbours 0 to 1 P at 1.50–1.58 Å, 0 to 1 In at 2.03–2.42 Å, 0 to 3 Na at 2.24–3.05 Å, 0 to 1 Si at 1.59–1.73 Å, 0 to 1 Nb at 1.85–2.13 Å
Volume 513.1 Å³ per formula unit, formation energy -2423 kcal/mol